Bond lengths by coordination number (computed, machine-learned potential)

| bond | neighbours | average length, median (Å) | average length, middle 80% (Å) | crystals | example |
| --- | --- | --- | --- | --- | --- |
| Sc–Cl | 6 | 2.47 | 2.46–2.54 | 57 | Rb2ScAuCl6 |
| Ti–Cl | 6 | 2.43 | 2.34–2.55 | 37 | Ti7Cl16 |
| V–Cl | 6 | 2.46 | 2.31–2.49 | 24 | VCl3 |
| Cr–Cl | 6 | 2.46 | 2.34–2.56 | 23 | K2NaCrCl6 |
| Mn–Cl | 6 | 2.53 | 2.28–2.56 | 41 | MnH12C2N2Cl4 |
| Fe–Cl | 6 | 2.47 | 2.38–2.49 | 30 | Cs4FeSbCl12 |
| Co–Cl | 6 | 2.44 | 2.43–2.46 | 19 | KCoCl3 |
| Ni–Cl | 6 | 2.40 | 2.38–2.42 | 16 | Ni6Cl7 |
| Cu–Cl | 6 | 2.51 | 2.47–2.56 | 77 | Na2CuYCl6 |